# Crystal structures of NaAlSe2 (calculated, machine-learned potential, ±0.6 kcal/mol)

a) C2/c, 97.2 Å³ per formula unit, relative energy 0.0 kcal/mol; a = 10.647 Å, b = 10.643 Å, c = 13.981 Å, β = 101.1 °
   Na: 6 Se at 2.95–3.16 Å
   Al: 4 Se at 2.36–2.38 Å
   Se: 2 Al at 2.36–2.38 Å, 2 to 4 Na at 2.95–3.16 Å
b) I4/mcm, 89.3 Å³ per formula unit, relative energy 1.1 kcal/mol; a = 7.531 Å, c = 6.299 Å
   Na: 8 Se at 3.21 Å
   Al: 4 Se at 2.40 Å
   Se: 2 Al at 2.40 Å, 4 Na at 3.21 Å